## Relaxed crystal structures (computed, ±3 kJ/mol per atom)

Cs2LaCl5
Space group Pnma (No. 62), 32 atoms in the conventional cell
Cell: a = 13.544 Å, b = 9.176 Å, c = 8.405 Å
Cs ×8 at 0.1700 0.0071 0.4393; neighbours 9 Cl at 3.37–3.99 Å
La ×4 at 0.4950 0.7500 0.4326; neighbours 7 Cl at 2.79–2.92 Å
Cl ×4 at 0.3227 0.7500 0.6141; neighbours 1 La at 2.79 Å, 4 Cs at 3.46–3.53 Å
Cl ×8 at 0.4313 0.0415 0.3370; neighbours 2 La at 2.90–2.92 Å, 3 Cs at 3.64–3.99 Å
Cl ×4 at 0.4883 0.7500 0.0988; neighbours 1 La at 2.81 Å, 4 Cs at 3.37–3.42 Å
Cl ×4 at 0.1954 0.7500 0.1490; neighbours 1 La at 2.80 Å, 4 Cs at 3.38–3.41 Å
Volume 261.2 Å³ per formula unit, formation energy -2000 kJ/mol

Cs3LaCl6
Space group Fm-3m (No. 225), 40 atoms in the conventional cell
Cell: a = 11.900 Å
Cs ×8 at 0.2500 0.7500 0.7500; neighbours 12 Cl at 4.21 Å
Cs ×4 at 0.0000 0.0000 0.0000; neighbours 6 Cl at 3.20 Å
La ×4 at 0.0000 0.5000 0.0000; neighbours 6 Cl at 2.75 Å
Cl ×24 at 0.7313 0.0000 0.0000; neighbours 1 La at 2.75 Å, 5 Cs at 3.20–4.21 Å
Volume 421.3 Å³ per formula unit, formation energy -2331 kJ/mol
Same arrangement of atoms: K3NdI6, K3MoBr6, Cs3YF6, K3SbCl6

Cs2LiLaCl6
Space group Fm-3m (No. 225), 40 atoms in the conventional cell
Cell: a = 10.584 Å
Cs ×8 at 0.7500 0.2500 0.7500; neighbours 12 Cl at 3.74 Å
Li ×4 at 0.0000 0.0000 0.0000; neighbours 6 Cl at 2.54 Å
La ×4 at 0.0000 0.0000 0.5000; neighbours 6 Cl at 2.75 Å
Cl ×24 at 0.7599 0.0000 0.0000; neighbours 1 Li at 2.54 Å, 1 La at 2.75 Å, 4 Cs at 3.74 Å
Volume 296.4 Å³ per formula unit, formation energy -2387 kJ/mol
Same arrangement of atoms: Ba2YTaO6, K2HgSbBr6, Cs2YInF6, Sr2ZrTiO6

Cs2NaLaCl6
Space group Fm-3m (No. 225), 40 atoms in the conventional cell
Cell: a = 10.883 Å
Cs ×8 at 0.7500 0.7500 0.2500; neighbours 12 Cl at 3.85 Å
Na ×4 at 0.5000 0.5000 0.0000; neighbours 6 Cl at 2.69 Å
La ×4 at 0.0000 0.0000 0.5000; neighbours 6 Cl at 2.75 Å
Cl ×24 at 0.7525 0.0000 0.0000; neighbours 1 Na at 2.69 Å, 1 La at 2.75 Å, 4 Cs at 3.85 Å
Volume 322.3 Å³ per formula unit, formation energy -2387 kJ/mol
Same arrangement of atoms: Rb2HgAsBr6, K2CuCeI6, Cs2TlYBr6, Ba2InBiO6

CsLaCl4O3
Space group P-1 (No. 2), 18 atoms in the conventional cell
Cell: a = 8.101 Å, b = 8.120 Å, c = 8.919 Å, α = 63.82 °, β = 63.07 °, γ = 71.15 °
Cs ×2 at 0.8278 0.2845 0.3947; neighbours 5 O at 3.15–3.70 Å, 8 Cl at 3.35–3.73 Å
La ×2 at 0.7290 0.9351 0.0796; neighbours 3 O at 2.38–2.46 Å, 7 Cl at 2.84–3.71 Å
Cl ×2 at 0.3296 0.0840 0.2064; neighbours 2 La at 2.87–2.93 Å, 2 Cs at 3.49–3.73 Å
Cl ×2 at 0.0371 0.1068 0.7417; neighbours 2 La at 2.84–3.00 Å, 2 Cs at 3.57–3.71 Å
Cl ×2 at 0.5037 0.6300 0.2384; neighbours 1 O at 1.69 Å, 1 La at 2.99 Å, 2 Cs at 3.35–3.44 Å
Cl ×2 at 0.8315 0.4026 0.9512; neighbours 2 O at 1.56 Å, 2 Cs at 3.62–3.67 Å, 2 La at 3.71 Å
O ×2 at 0.6970 0.2543 0.0609; neighbours 1 Cl at 1.56 Å, 1 La at 2.46 Å, 1 Cs at 3.70 Å
O ×2 at 0.5942 0.6884 0.3424; neighbours 1 Cl at 1.69 Å, 1 La at 2.38 Å, 2 Cs at 3.15 Å
O ×2 at 0.9775 0.6786 0.0186; neighbours 1 Cl at 1.57 Å, 1 La at 2.45 Å, 2 Cs at 3.20–3.51 Å
Volume 231.9 Å³ per formula unit, formation energy -1355 kJ/mol

Cs2RbLaCl6
Space group Fm-3m (No. 225), 40 atoms in the conventional cell
Cell: a = 11.579 Å
Cs ×8 at 0.7500 0.2500 0.7500; neighbours 12 Cl at 4.10 Å
Rb ×4 at 0.0000 0.0000 0.0000; neighbours 6 Cl at 3.04 Å
La ×4 at 0.0000 0.0000 0.5000; neighbours 6 Cl at 2.75 Å
Cl ×24 at 0.7374 0.0000 0.0000; neighbours 1 La at 2.75 Å, 1 Rb at 3.04 Å, 4 Cs at 4.10 Å
Volume 388.1 Å³ per formula unit, formation energy -2358 kJ/mol
Same arrangement of atoms: Ca2AlVO6, Cs2KMoCl6, Sr2InWO6, Sr2InOsO6